BaMg6SnO8 polymorphs (computed, from a machine-learned potential, ±10 kJ/mol)

1) P4mm, 196.2 Å³ per formula unit, relative energy 0.0 kJ/mol
   Ba: 5 O at 2.67–2.98 Å
   Mg: 5 to 6 O at 1.94–2.38 Å
   Sn: 5 O at 2.12–2.30 Å
   O: 1 to 6 Mg at 1.94–2.38 Å, 0 to 2 Sn at 2.12–2.30 Å, 0 to 2 Ba at 2.67–2.98 Å

2) P1, 218.2 Å³ per formula unit, relative energy 68.2 kJ/mol
   Ba: 7 O at 2.54–3.52 Å
   Mg: 4 to 5 O at 1.98–2.22 Å
   Sn: 4 O at 2.04–2.23 Å
   O: 2 to 5 Mg at 1.98–2.22 Å, 0 to 2 Sn at 2.04–2.23 Å, 0 to 2 Ba at 2.54–3.52 Å